Relaxed crystal structures (computed, ±3 kJ/mol per atom)

### Na4MgMo4O10
Space group P1 (No. 1), 19 atoms in the conventional cell
Cell: a = 5.457 Å, b = 5.623 Å, c = 8.445 Å, α = 108.37 °, β = 108.14 °, γ = 90.03 °
Na ×1 at 0.5754 0.0657 0.1834
Na ×1 at 0.4014 0.9146 0.7685
Na ×1 at 0.9847 0.9450 0.3816
Na ×1 at 0.8855 0.3183 0.7757
Mg ×1 at 0.1170 0.4877 0.1817
Mo ×1 at 0.0208 0.9680 0.9935
Mo ×1 at 0.5180 0.4917 0.0030
Mo ×1 at 0.3673 0.3813 0.5038
Mo ×1 at 0.7085 0.5868 0.4954
O ×1 at 0.8545 0.7162 0.0731
O ×1 at 0.7616 0.2208 0.0205
O ×1 at 0.2833 0.7444 0.9736
O ×1 at 0.2306 0.2427 0.9666
O ×1 at 0.2072 0.1563 0.2545
O ×1 at 0.8358 0.8402 0.7248
O ×1 at 0.5282 0.6295 0.2674
O ×1 at 0.4568 0.3995 0.7425
O ×1 at 0.7401 0.2407 0.4826
O ×1 at 0.0828 0.5881 0.4421
Volume 232.3 Å³ per formula unit, formation energy -3335 kJ/mol

---

### Na3Mg2Mo3O12
Space group C2/c (No. 15), 80 atoms in the conventional cell
Cell: a = 12.180 Å, b = 13.257 Å, c = 7.062 Å, β = 112.98 °
Na ×4 at 0.5000 0.7373 0.7500
Na ×4 at 0.5000 0.5000 0.5000
Na ×4 at 0.5000 0.0328 0.7500
Mg ×8 at 0.2870 0.8407 0.8752
Mo ×4 at 0.5000 0.2809 0.7500
Mo ×8 at 0.7319 0.1110 0.6241
O ×8 at 0.7265 0.1818 0.8372
O ×8 at 0.3239 0.8270 0.6160
O ×8 at 0.8807 0.0848 0.6855
O ×8 at 0.6097 0.3684 0.7280
O ×8 at 0.5358 0.1935 0.9689
O ×8 at 0.3439 0.9936 0.9016
Volume 262.4 Å³ per formula unit, formation energy -4407 kJ/mol

---

### Na4MgMo2O8
Space group P1 (No. 1), 15 atoms in the conventional cell
Cell: a = 5.763 Å, b = 5.853 Å, c = 7.417 Å, α = 68.22 °, β = 68.25 °, γ = 66.81 °
Na ×1 at 0.5465 0.1907 0.5566
Na ×1 at 0.9197 0.2747 0.7067
Na ×1 at 0.0621 0.6973 0.3223
Na ×1 at 0.4915 0.8431 0.3767
Mg ×1 at 0.4542 0.7937 0.9293
Mo ×1 at 0.0665 0.6777 0.8125
Mo ×1 at 0.9757 0.2927 0.1577
O ×1 at 0.2709 0.0184 0.1267
O ×1 at 0.8425 0.4292 0.3748
O ×1 at 0.7643 0.0815 0.2713
O ×1 at 0.7789 0.4917 0.9608
O ×1 at 0.7598 0.9501 0.7970
O ×1 at 0.2059 0.5341 0.6077
O ×1 at 0.2005 0.5660 0.0435
O ×1 at 0.2860 0.9091 0.7064
Volume 206.0 Å³ per formula unit, formation energy -3039 kJ/mol